Polymorphs of H5NO2 (calculated, from a machine-learned potential, ±5 kJ/mol)

a) P2_1/c, 57.5 Å³ per formula unit, relative energy 191.2 kJ/mol; a = 6.135 Å, b = 6.723 Å, c = 6.178 Å, β = 115.4 °
   H: 0 to 1 N at 1.03–1.05 Å, 0 to 1 O at 1.02 Å
   N: 4 H at 1.03–1.05 Å
   O: 1 O at 1.48 Å, 0 to 1 H at 1.02 Å

b) P1, 74.2 Å³ per formula unit, relative energy 9.4 kJ/mol; a = 5.643 Å, b = 6.295 Å, c = 9.124 Å, α = 75.2 °, β = 87.5 °, γ = 71.5 °
   H: 0 to 1 O at 0.97–0.98 Å, 0 to 1 N at 1.03 Å
   N: 1 H at 1.03 Å, 1 N at 1.24 Å
   O: 2 H at 0.97–0.98 Å

c) P2_1/c, 86.1 Å³ per formula unit, relative energy 0.0 kJ/mol; a = 5.965 Å, b = 13.557 Å, c = 4.479 Å, β = 108.1 °
   H: 0 to 1 O at 0.98 Å, 0 to 1 N at 1.03 Å
   N: 1 H at 1.03 Å, 1 N at 1.24 Å
   O: 2 H at 0.98 Å